## Relaxed crystal structures (calculated, ±0.05 eV per atom)

CdCu2GeSe4
Space group I-42m (No. 121), 16 atoms in the conventional cell
Cell: a = 5.730 Å, c = 11.034 Å
Cd ×2 at 0.0000 0.0000 0.0000
Cu ×4 at 0.0000 0.5000 0.2500
Ge ×2 at 0.0000 0.0000 0.5000
Se ×8 at 0.7301 0.2699 0.1329
Volume 181.2 Å³ per formula unit, formation energy -3.76 eV per formula unit

Dy3S2Cl5
Space group Pnma (No. 62), 40 atoms in the conventional cell
Cell: a = 6.785 Å, b = 21.410 Å, c = 6.334 Å
Dy ×8 at 0.8786 0.9026 0.0458
Dy ×4 at 0.0395 0.2500 0.5461
S ×8 at 0.8302 0.1720 0.8098
Cl ×4 at 0.1808 0.2500 0.1488
Cl ×8 at 0.5342 0.6178 0.8398
Cl ×8 at 0.6713 0.5187 0.3262
Volume 230.0 Å³ per formula unit, formation energy -25.59 eV per formula unit

Ho2Sc3Si4
Space group Pnma (No. 62), 36 atoms in the conventional cell
Cell: a = 7.017 Å, b = 13.860 Å, c = 7.331 Å
Ho ×8 at 0.0097 0.9044 0.6762
Sc ×4 at 0.1615 0.2500 0.0041
Sc ×8 at 0.3292 0.3750 0.6757
Si ×4 at 0.0319 0.2500 0.6135
Si ×4 at 0.2865 0.2500 0.3700
Si ×8 at 0.1594 0.4612 0.9654
Volume 178.2 Å³ per formula unit, formation energy -7.96 eV per formula unit

LiHoW2
Space group P2_1/m (No. 11), 8 atoms in the conventional cell
Cell: a = 3.083 Å, b = 4.022 Å, c = 12.766 Å, β = 93.27 °
Li ×2 at 0.7617 0.7500 0.0242
Ho ×2 at 0.2811 0.7500 0.6014
W ×2 at 0.7174 0.2500 0.7699
W ×2 at 0.7800 0.2500 0.1795
Volume 79.0 Å³ per formula unit, formation energy 2.58 eV per formula unit